Relaxed crystal structure (computed, ±0.7 kcal/mol per atom)

MgV4P4O20
Space group P1 (No. 1), 29 atoms in the conventional cell
Cell: a = 5.180 Å, b = 7.267 Å, c = 10.047 Å, α = 71.70 °, β = 88.42 °, γ = 69.71 °
Mg ×1 at 0.5209 0.9790 0.2582
V ×1 at 0.9862 0.5441 0.4733
V ×1 at 0.0086 0.0311 0.2437
V ×1 at 0.4402 0.0427 0.7371
V ×1 at 0.9763 0.5299 0.9702
P ×1 at 0.6320 0.2386 0.9429
P ×1 at 0.3614 0.7522 0.5615
P ×1 at 0.3677 0.7472 0.0534
P ×1 at 0.6384 0.2536 0.4487
O ×1 at 0.3292 0.3777 0.9295
O ×1 at 0.1532 0.6438 0.5913
O ×1 at 0.1055 0.2269 0.1760
O ×1 at 0.3260 0.8450 0.1716
O ×1 at 0.2825 0.9149 0.4109
O ×1 at 0.3151 0.9160 0.9116
O ×1 at 0.3381 0.8662 0.6689
O ×1 at 0.1822 0.2499 0.6813
O ×1 at 0.8245 0.3609 0.9102
O ×1 at 0.1650 0.6324 0.0715
O ×1 at 0.6568 0.6078 0.5704
O ×1 at 0.3524 0.4147 0.4180
O ×1 at 0.8722 0.7228 0.8328
O ×1 at 0.6664 0.1135 0.8433
O ×1 at 0.8729 0.3352 0.4380
O ×1 at 0.7185 0.0847 0.0959
O ×1 at 0.6846 0.1358 0.3394
O ×1 at 0.8901 0.7525 0.3308
O ×1 at 0.6691 0.5945 0.0754
O ×1 at 0.6638 0.0865 0.5942
Volume 335.4 Å³ per formula unit, formation energy -1678 kcal/mol


Relaxed crystal structure (±0.03 eV/atom)

### Li3V3P8O29
Space group P1 (No. 1), 86 atoms in the conventional cell
Cell: a = 9.537 Å, b = 9.548 Å, c = 14.137 Å, α = 92.27 °, β = 90.23 °, γ = 119.82 °
Li: neighbours 4 to 5 O at 1.81–2.44 Å
V: neighbours 6 O at 1.70–2.05 Å
P: neighbours 4 O at 1.44–1.65 Å
O: neighbours 1 to 2 P at 1.44–1.65 Å, 0 to 2 Li at 1.81–2.44 Å, 0 to 1 V at 1.70–2.05 Å
Volume 557.8 Å³ per formula unit, formation energy -2.343 eV/atom